Relaxed crystal structure (computed, from a machine-learned potential, ±0.7 kcal/mol per atom)

Ba2SrTm6O12
Space group P-6 (No. 174), 21 atoms in the conventional cell
Cell: a = 10.225 Å, c = 3.411 Å
Ba ×1 at 0.6667 0.3333 0.5000; neighbours 9 O at 2.83–3.01 Å
Ba ×1 at 0.0000 0.0000 0.5000; neighbours 9 O at 2.67–3.13 Å
Sr ×1 at 0.3333 0.6667 0.0000; neighbours 6 O at 2.52 Å
Tm ×3 at 0.0170 0.6779 0.5000; neighbours 6 O at 2.22–2.31 Å
Tm ×3 at 0.3220 0.9876 0.0000; neighbours 6 O at 2.21–2.34 Å
O ×3 at 0.8629 0.2134 0.5000; neighbours 3 Tm at 2.21 Å, 2 Ba at 2.83–3.13 Å
O ×3 at 0.4908 0.4341 0.0000; neighbours 3 Tm at 2.23–2.27 Å, 2 Ba at 3.01 Å
O ×3 at 0.1856 0.4638 0.5000; neighbours 3 Tm at 2.31–2.34 Å, 2 Sr at 2.52 Å
O ×3 at 0.1563 0.2260 0.0000; neighbours 3 Tm at 2.24–2.27 Å, 2 Ba at 2.67 Å
Volume 308.9 Å³ per formula unit, formation energy -1775 kcal/mol

* * *

Relaxed crystal structures (±4 kJ/mol per atom)

### BaSrTm4O8
Space group Pmc2_1 (No. 26), 28 atoms in the conventional cell
Cell: a = 3.379 Å, b = 11.897 Å, c = 10.145 Å
Ba ×2 at 0.5000 0.5992 0.7464; neighbours 8 O at 2.68–2.86 Å
Sr ×2 at 0.0000 0.8994 0.2539; neighbours 8 O at 2.59–2.89 Å
Tm ×2 at 0.5000 0.1384 0.0777; neighbours 6 O at 2.19–2.30 Å
Tm ×2 at 0.0000 0.3550 0.9206; neighbours 6 O at 2.23–2.32 Å
Tm ×2 at 0.5000 0.6430 0.0745; neighbours 6 O at 2.22–2.31 Å
Tm ×2 at 0.0000 0.8654 0.9277; neighbours 6 O at 2.19–2.31 Å
O ×2 at 0.5000 0.4663 0.9807; neighbours 3 Tm at 2.23–2.31 Å, 2 Ba at 2.81–2.85 Å
O ×2 at 0.0000 0.0334 0.0167; neighbours 3 Tm at 2.19 Å, 2 Sr at 2.78–2.89 Å
O ×2 at 0.5000 0.7730 0.3784; neighbours 3 Tm at 2.28–2.32 Å, 2 Sr at 2.59 Å
O ×2 at 0.0000 0.7348 0.6164; neighbours 3 Tm at 2.26–2.30 Å, 2 Ba at 2.68 Å
O ×2 at 0.5000 0.8299 0.0769; neighbours 3 Tm at 2.22–2.31 Å, 2 Sr at 2.60 Å
O ×2 at 0.0000 0.6795 0.9304; neighbours 3 Tm at 2.21–2.28 Å, 2 Ba at 2.69 Å
O ×2 at 0.5000 0.0793 0.2903; neighbours 3 Tm at 2.27–2.29 Å, 2 Sr at 2.75 Å
O ×2 at 0.0000 0.4080 0.7092; neighbours 3 Tm at 2.24–2.26 Å, 2 Ba at 2.86 Å
Volume 203.9 Å³ per formula unit, formation energy −4996 kJ/mol

### BaSr2UO6
Space group Pc (No. 7), 20 atoms in the conventional cell
Cell: a = 6.093 Å, b = 6.259 Å, c = 10.602 Å, β = 125.05 °
Ba ×2 at 0.7401 0.2879 0.2499; neighbours 9 O at 2.61–3.60 Å
Sr ×2 at 0.5018 0.2547 0.5017; neighbours 6 O at 2.45–2.49 Å
Sr ×2 at 0.2726 0.1986 0.7566; neighbours 8 O at 2.51–3.28 Å
U ×2 at 0.9991 0.2504 0.9990; neighbours 6 O at 2.06–2.10 Å
O ×2 at 0.7437 0.0119 0.4358; neighbours 1 U at 2.09 Å, 3 Sr at 2.48–3.28 Å, 1 Ba at 2.61 Å
O ×2 at 0.2358 0.4725 0.5652; neighbours 1 U at 2.10 Å, 2 Sr at 2.49–2.57 Å, 2 Ba at 2.93–3.17 Å
O ×2 at 0.3126 0.9401 0.5432; neighbours 1 U at 2.06 Å, 3 Sr at 2.45–3.03 Å, 1 Ba at 2.66 Å
O ×2 at 0.6704 0.5718 0.4481; neighbours 1 U at 2.07 Å, 2 Sr at 2.45–2.53 Å, 2 Ba at 2.96–3.10 Å
O ×2 at 0.1342 0.8026 0.7264; neighbours 1 U at 2.08 Å, 2 Sr at 2.48–2.58 Å, 2 Ba at 2.61–3.60 Å
O ×2 at 0.8897 0.7102 0.2740; neighbours 1 U at 2.09 Å, 2 Sr at 2.48–2.51 Å, 1 Ba at 2.76 Å
Volume 165.5 Å³ per formula unit, formation energy −3281 kJ/mol

### Ba2SrUO6
Space group P2_1/c (No. 14), 20 atoms in the conventional cell
Cell: a = 6.218 Å, b = 6.269 Å, c = 10.748 Å, β = 125.14 °
Ba ×4 at 0.2578 0.5349 0.7489; neighbours 10 O at 2.65–3.63 Å
Sr ×2 at 0.0000 0.5000 0.0000; neighbours 6 O at 2.45–2.47 Å
U ×2 at 0.5000 0.5000 0.5000; neighbours 6 O at 2.07–2.09 Å
O ×4 at 0.1841 0.5304 0.2728; neighbours 1 U at 2.08 Å, 1 Sr at 2.47 Å, 4 Ba at 2.65–3.63 Å
O ×4 at 0.7226 0.8088 0.9569; neighbours 1 U at 2.07 Å, 1 Sr at 2.45 Å, 3 Ba at 2.69–3.14 Å
O ×4 at 0.6364 0.2338 0.4476; neighbours 1 U at 2.09 Å, 1 Sr at 2.47 Å, 3 Ba at 2.67–3.19 Å
Volume 171.3 Å³ per formula unit, formation energy −3291 kJ/mol

### BaSrV4O12
Space group P1 (No. 1), 18 atoms in the conventional cell
Cell: a = 5.340 Å, b = 5.356 Å, c = 9.585 Å, α = 89.34 °, β = 89.55 °, γ = 73.30 °
Ba ×1 at 0.4071 0.5712 0.9609; neighbours 10 O at 2.61–3.63 Å
Sr ×1 at 0.0574 0.9351 0.4540; neighbours 9 O at 2.45–3.09 Å
V ×1 at 0.5000 0.0049 0.6965; neighbours 5 O at 1.64–2.12 Å
V ×1 at 0.5157 0.0027 0.2141; neighbours 5 O at 1.64–2.09 Å
V ×1 at 0.9263 0.4225 0.7124; neighbours 4 O at 1.65–1.78 Å
V ×1 at 0.9318 0.4337 0.2209; neighbours 4 O at 1.65–1.77 Å
O ×1 at 0.7378 0.2491 0.2717; neighbours 2 V at 1.69–2.09 Å, 1 Sr at 2.67 Å, 1 Ba at 3.63 Å
O ×1 at 0.7442 0.2294 0.7655; neighbours 2 V at 1.68–2.12 Å, 1 Ba at 2.87 Å
O ×1 at 0.2822 0.8353 0.6955; neighbours 1 V at 1.67 Å, 1 Sr at 2.59 Å, 1 Ba at 2.88 Å
O ×1 at 0.3416 0.7910 0.2296; neighbours 1 V at 1.67 Å, 1 Sr at 2.62 Å, 1 Ba at 2.82 Å
O ×1 at 0.7684 0.7378 0.7764; neighbours 2 V at 1.77–1.87 Å, 1 Ba at 2.92 Å
O ×1 at 0.8214 0.7580 0.2814; neighbours 2 V at 1.77–1.89 Å, 1 Sr at 2.45 Å
O ×1 at 0.2529 0.3005 0.7729; neighbours 2 V at 1.78–1.90 Å, 1 Ba at 2.61 Å
O ×1 at 0.2447 0.2811 0.2842; neighbours 2 V at 1.75–1.88 Å, 1 Sr at 2.84 Å
O ×1 at 0.5551 0.0368 0.5297; neighbours 1 V at 1.64 Å, 2 Sr at 2.68–2.96 Å
O ×1 at 0.5352 0.0374 0.0446; neighbours 1 V at 1.64 Å, 2 Ba at 2.85–2.89 Å
O ×1 at 0.9441 0.4211 0.5409; neighbours 1 V at 1.65 Å, 2 Sr at 2.64–3.09 Å
O ×1 at 0.9342 0.4524 0.0488; neighbours 1 V at 1.65 Å, 2 Ba at 2.83–2.89 Å
Volume 262.5 Å³ per formula unit, formation energy −4633 kJ/mol

### BaSrYVO6
Space group F-43m (No. 216), 40 atoms in the conventional cell
Cell: a = 8.152 Å
Ba ×4 at 0.0000 0.0000 0.0000; neighbours 12 O at 2.89 Å
Sr ×4 at 0.0000 0.0000 0.5000; neighbours 12 O at 2.89 Å
Y ×4 at 0.7500 0.2500 0.7500; neighbours 6 O at 2.20 Å
V ×4 at 0.7500 0.2500 0.2500; neighbours 6 O at 1.88 Å
O ×24 at 0.9802 0.7500 0.7500; neighbours 1 V at 1.88 Å, 1 Y at 2.20 Å, 2 Ba at 2.89 Å, 2 Sr at 2.89 Å
Volume 135.4 Å³ per formula unit, formation energy −3067 kJ/mol
Same arrangement of atoms: SmEuCrSnO6, NaNdHfNbO6, KCaLaWO6, BaEuCrBiO6

### Ba2SrWO6
Space group Fm-3m (No. 225), 40 atoms in the conventional cell
Cell: a = 8.561 Å
Ba ×8 at 0.2500 0.7500 0.2500; neighbours 12 O at 3.04 Å
Sr ×4 at 0.0000 0.5000 0.0000; neighbours 6 O at 2.37 Å
W ×4 at 0.0000 0.0000 0.0000; neighbours 6 O at 1.92 Å
O ×24 at 0.7762 0.0000 0.0000; neighbours 1 W at 1.92 Å, 1 Sr at 2.37 Å, 4 Ba at 3.04 Å
Volume 156.9 Å³ per formula unit, formation energy −2888 kJ/mol
Same arrangement of atoms: Eu2YNbO6, Ba2NdTaO6, Cs2RbEuCl6, Rb2LiPrF6